Median bond lengths in relaxed crystals (computed, machine-learned potential)

bond: Ca(II)–Br
neighbours: 6
average length, median (Å): 2.87
average length, middle 80% (Å): 2.81–2.88
crystals: 11
example: Cs2CaBr4

---

bond	neighbours	average length, median (Å)	average length, middle 80% (Å)	crystals	example
Ca–Br	6	2.87	2.81–2.93	14	CaBr